Relaxed crystal structure (calculated, machine-learned potential, ±3 kJ/mol per atom)

### LiSr2CoWO6
Space group P-1 (No. 2), 11 atoms in the conventional cell
Cell: a = 5.123 Å, b = 5.449 Å, c = 5.883 Å, α = 117.09 °, β = 106.38 °, γ = 90.88 °
Sr ×2 at 0.3017 0.7860 0.5782
Li ×1 at 0.0000 0.5000 0.0000
Co ×1 at 0.0000 0.0000 0.0000
W ×1 at 0.5000 0.5000 0.0000
O ×2 at 0.2049 0.3416 0.6683
O ×2 at 0.2981 0.3199 0.1348
O ×2 at 0.6915 0.1881 0.8557
Volume 138.3 Å³ per formula unit, formation energy -2526 kJ/mol